# Crystal structures (calculated, from a machine-learned potential, ±5 kJ/mol per atom)

### Mg24Lu5
Space group I-43m (No. 217), 58 atoms in the conventional cell
Cell: a = 11.124 Å
Lu ×2; neighbours 12 Mg at 3.42 Å, 4 Lu at 3.58 Å
Lu ×8; neighbours 15 Mg at 3.19–3.62 Å, 1 Lu at 3.58 Å
Mg ×24; neighbours 11 Mg at 2.94–3.38 Å, 2 Lu at 3.19–3.62 Å
Mg ×24; neighbours 8 Mg at 2.84–3.38 Å, 4 Lu at 3.41–3.54 Å
Volume 688.3 Å³ per formula unit, formation energy -99 kJ/mol

---

### Li2MnVP3O12
Space group P1 (No. 1), 38 atoms in the conventional cell
Cell: a = 8.166 Å, b = 8.224 Å, c = 8.668 Å, α = 89.85 °, β = 63.45 °, γ = 60.55 °
Li ×1; neighbours 4 O at 1.86–2.06 Å
Li ×1; neighbours 4 O at 1.90–2.18 Å
Li ×1; neighbours 4 O at 1.86–2.13 Å
Li ×1; neighbours 4 O at 1.91–2.11 Å
Mn ×1; neighbours 6 O at 1.86–2.25 Å
Mn ×1; neighbours 6 O at 1.88–2.19 Å
V ×1; neighbours 6 O at 1.76–2.05 Å
V ×1; neighbours 6 O at 1.81–2.02 Å
P ×1; neighbours 4 O at 1.48–1.58 Å
P ×1; neighbours 4 O at 1.50–1.57 Å
P ×1; neighbours 4 O at 1.51–1.57 Å
P ×1; neighbours 4 O at 1.48–1.57 Å
P ×1; neighbours 4 O at 1.50–1.60 Å
P ×1; neighbours 4 O at 1.48–1.58 Å
O ×1; neighbours 1 P at 1.58 Å, 1 V at 1.86 Å, 1 Li at 2.13 Å
O ×1; neighbours 1 P at 1.53 Å, 1 Li at 1.90 Å, 1 Mn at 2.01 Å
O ×1; neighbours 1 P at 1.56 Å, 1 V at 1.96 Å, 1 Li at 2.01 Å
O ×1; neighbours 1 P at 1.54 Å, 1 V at 1.87 Å
O ×1; neighbours 1 P at 1.57 Å, 1 V at 1.99 Å, 2 Li at 2.01–2.11 Å
O ×1; neighbours 1 P at 1.57 Å, 1 Li at 1.93 Å, 1 V at 1.93 Å
O ×1; neighbours 1 P at 1.48 Å, 1 Mn at 2.10 Å
O ×1; neighbours 1 P at 1.51 Å, 1 Li at 1.86 Å, 1 Mn at 2.19 Å
O ×1; neighbours 1 P at 1.50 Å, 1 Mn at 1.86 Å
O ×1; neighbours 1 P at 1.54 Å, 1 V at 1.95 Å, 1 Li at 1.96 Å
O ×1; neighbours 1 P at 1.51 Å, 1 Mn at 1.88 Å
O ×1; neighbours 1 P at 1.51 Å, 1 Mn at 1.90 Å
O ×1; neighbours 1 P at 1.48 Å, 1 Mn at 1.98 Å
O ×1; neighbours 1 P at 1.53 Å, 1 Li at 1.91 Å, 1 Mn at 1.97 Å
O ×1; neighbours 1 P at 1.57 Å, 1 V at 1.81 Å
O ×1; neighbours 1 P at 1.51 Å, 1 Mn at 1.89 Å
O ×1; neighbours 1 P at 1.50 Å, 1 Li at 1.86 Å, 1 Mn at 2.25 Å
O ×1; neighbours 1 P at 1.48 Å, 1 Mn at 2.01 Å
O ×1; neighbours 1 P at 1.56 Å, 2 Li at 1.98–2.18 Å, 1 V at 2.05 Å
O ×1; neighbours 1 P at 1.60 Å, 1 V at 1.76 Å
O ×1; neighbours 1 P at 1.54 Å, 1 Li at 1.95 Å, 1 V at 2.02 Å
O ×1; neighbours 1 P at 1.55 Å, 1 V at 1.94 Å, 1 Li at 1.99 Å
O ×1; neighbours 1 P at 1.52 Å, 1 Mn at 1.89 Å
O ×1; neighbours 1 P at 1.58 Å, 2 Li at 1.96–2.06 Å, 1 V at 1.99 Å
Volume 217.7 Å³ per formula unit, formation energy -4541 kJ/mol

---

### ScNi5
Space group P6/mmm (No. 191), 6 atoms in the conventional cell
Cell: a = 4.723 Å, c = 3.941 Å
Sc ×1; neighbours 18 Ni at 2.73–3.08 Å, 2 Sc at 3.94 Å
Ni ×3; neighbours 8 Ni at 2.36–2.40 Å, 4 Sc at 3.08 Å
Ni ×2; neighbours 9 Ni at 2.40–2.73 Å, 3 Sc at 2.73 Å
Volume 76.1 Å³ per formula unit, formation energy -156 kJ/mol

---

### Lu3Sb5O12
Space group I-43m (No. 217), 80 atoms in the conventional cell
Cell: a = 10.602 Å
Lu ×12; neighbours 8 O at 2.20–2.53 Å
Sb ×8; neighbours 3 O at 2.00 Å
Sb ×12; neighbours 4 O at 1.95–2.19 Å
O ×24; neighbours 2 Sb at 2.00–2.19 Å, 2 Lu at 2.53 Å
O ×24; neighbours 1 Sb at 1.95 Å, 2 Lu at 2.20 Å
Volume 297.9 Å³ per formula unit, formation energy -4794 kJ/mol

---

### Mg4FeO5
Space group P2_1/c (No. 14), 20 atoms in the conventional cell
Cell: a = 12.324 Å, b = 2.970 Å, c = 5.149 Å, β = 98.38 °
Mg ×4; neighbours 6 O at 2.07–2.11 Å
Mg ×4; neighbours 6 O at 2.10 Å
Fe ×2; neighbours 6 O at 2.10–2.19 Å
O ×2; neighbours 6 Mg at 2.10 Å
O ×4; neighbours 3 Mg at 2.07–2.11 Å, 3 Fe at 2.10–2.19 Å
O ×4; neighbours 6 Mg at 2.08–2.11 Å
Volume 93.2 Å³ per formula unit, formation energy -2679 kJ/mol

---

### Tm3Fe5O12
Space group Ia-3d (No. 230), 160 atoms in the conventional cell
Cell: a = 12.274 Å
Tm ×24; neighbours 8 O at 2.33–2.39 Å
Fe ×24; neighbours 4 O at 1.86 Å
Fe ×16; neighbours 6 O at 2.02 Å
O ×96; neighbours 2 Fe at 1.86–2.02 Å, 2 Tm at 2.33–2.39 Å
Volume 231.1 Å³ per formula unit, formation energy -4976 kJ/mol